Relaxed crystal structures (computed, machine-learned potential, ±0.05 eV/atom)

CuH8S3O10
Space group P2_1/c (No. 14), 88 atoms in the conventional cell
Cell: a = 7.019 Å, b = 20.625 Å, c = 7.824 Å, β = 120.42 °
Cu ×4 at 0.6255 0.3571 0.9765; neighbours 6 O at 1.94–2.39 Å
H ×4 at 0.8660 0.3039 0.3007; neighbours 1 O at 0.97 Å
H ×4 at 0.8791 0.2597 0.1416; neighbours 1 O at 0.97 Å
H ×4 at 0.9898 0.4194 0.1670; neighbours 1 O at 0.98 Å
H ×4 at 0.8064 0.4695 0.0226; neighbours 1 O at 0.97 Å
H ×4 at 0.4384 0.4585 0.7986; neighbours 1 O at 0.98 Å
H ×4 at 0.2710 0.4140 0.8225; neighbours 1 O at 0.98 Å
H ×4 at 0.2644 0.2923 0.7650; neighbours 1 O at 0.97 Å
H ×4 at 0.4269 0.2457 0.9336; neighbours 1 O at 0.97 Å
S ×4 at 0.4442 0.4133 0.2742; neighbours 3 O at 1.44–1.46 Å, 1 S at 2.10 Å
S ×4 at 0.7346 0.4454 0.5269; neighbours 2 S at 2.07–2.10 Å
S ×4 at 0.8701 0.3615 0.6885; neighbours 3 O at 1.45–1.47 Å, 1 S at 2.07 Å
O ×4 at 0.8656 0.3042 0.1764; neighbours 2 H at 0.97 Å, 1 Cu at 1.95 Å
O ×4 at 0.8329 0.4305 0.1009; neighbours 2 H at 0.97 Å, 1 Cu at 1.98 Å
O ×4 at 0.3897 0.4137 0.7916; neighbours 2 H at 0.98 Å, 1 Cu at 1.94 Å
O ×4 at 0.4191 0.2815 0.8508; neighbours 2 H at 0.97 Å, 1 Cu at 2.01 Å
O ×4 at 0.5079 0.3573 0.2035; neighbours 1 S at 1.45 Å, 1 Cu at 2.31 Å
O ×4 at 0.4000 0.4712 0.1524; neighbours 1 S at 1.46 Å
O ×4 at 0.2801 0.4001 0.3279; neighbours 1 S at 1.44 Å
O ×4 at 0.7096 0.3302 0.7255; neighbours 1 S at 1.45 Å, 1 Cu at 2.39 Å
O ×4 at 0.9415 0.3177 0.5833; neighbours 1 S at 1.47 Å
O ×4 at 0.0556 0.3904 0.8614; neighbours 1 S at 1.45 Å
Volume 244.2 Å³ per formula unit, formation energy -1.112 eV/atom

---

CuH10SO9
Space group P-1 (No. 2), 42 atoms in the conventional cell
Cell: a = 5.853 Å, b = 6.498 Å, c = 11.252 Å, α = 75.96 °, β = 84.16 °, γ = 70.32 °
Cu ×1 at 0.0000 0.0000 0.0000; neighbours 6 O at 1.97–2.35 Å
Cu ×1 at 0.0000 0.5000 0.5000; neighbours 4 O at 1.94–1.97 Å
H ×2 at 0.1901 0.1164 0.1578; neighbours 1 O at 0.99 Å
H ×2 at 0.3082 0.1668 0.0319; neighbours 1 O at 0.97 Å
H ×2 at 0.0772 0.6050 0.1129; neighbours 1 O at 0.96 Å
H ×2 at 0.2158 0.6794 0.1969; neighbours 1 O at 0.99 Å
H ×2 at 0.4222 0.6243 0.3731; neighbours 1 O at 0.98 Å
H ×2 at 0.4299 0.4098 0.3389; neighbours 1 O at 0.97 Å
H ×2 at 0.8824 0.2154 0.4072; neighbours 1 O at 0.97 Å
H ×2 at 0.1598 0.1353 0.4211; neighbours 1 O at 0.97 Å
H ×2 at 0.6984 0.5549 0.1489
H ×2 at 0.2905 0.5104 0.8986
S ×2 at 0.5998 0.0155 0.2584; neighbours 4 O at 1.44–1.58 Å
O ×2 at 0.6509 0.0645 0.1272; neighbours 1 S at 1.46 Å, 1 Cu at 2.35 Å
O ×2 at 0.7560 0.7587 0.2941; neighbours 1 O at 1.47 Å, 1 S at 1.58 Å
O ×2 at 0.6796 0.1404 0.3257; neighbours 1 S at 1.44 Å
O ×2 at 0.3462 0.0318 0.2863; neighbours 1 S at 1.46 Å
O ×2 at 0.1513 0.1706 0.0700; neighbours 2 H at 0.97–0.99 Å, 1 Cu at 1.97 Å
O ×2 at 0.1628 0.7090 0.1114; neighbours 2 H at 0.96–0.99 Å, 1 Cu at 1.98 Å
O ×2 at 0.3202 0.5598 0.3399; neighbours 2 H at 0.97 Å
O ×2 at 0.0088 0.2256 0.4525; neighbours 2 H at 0.97 Å, 1 Cu at 1.97 Å
O ×2 at 0.3086 0.3341 0.5793; neighbours 1 O at 1.47 Å, 1 Cu at 1.94 Å
Volume 195.4 Å³ per formula unit, formation energy -0.950 eV/atom


Relaxed crystal structures (±5 kJ/mol per atom)

CuH2SO5
Space group P-1 (No. 2), 18 atoms in the conventional cell
Cell: a = 4.988 Å, b = 5.170 Å, c = 7.551 Å, α = 109.94 °, β = 107.13 °, γ = 91.29 °
Cu ×1 at 0.5000 0.0000 0.5000; neighbours 6 O at 1.94–2.36 Å
Cu ×1 at 0.0000 0.0000 0.0000; neighbours 6 O at 1.94–2.47 Å
H ×2 at 0.1832 0.6334 0.2067; neighbours 1 O at 0.99 Å
H ×2 at 0.9872 0.7891 0.3201; neighbours 1 O at 0.98 Å
S ×2 at 0.6106 0.3250 0.2400; neighbours 4 O at 1.45–1.49 Å
O ×2 at 0.2558 0.7363 0.9167; neighbours 1 S at 1.47 Å, 1 Cu at 1.96 Å
O ×2 at 0.7007 0.6867 0.8521; neighbours 1 S at 1.49 Å, 1 Cu at 1.94 Å
O ×2 at 0.3361 0.8884 0.6703; neighbours 1 S at 1.47 Å, 1 Cu at 1.94 Å
O ×2 at 0.2825 0.3955 0.6145; neighbours 1 S at 1.45 Å, 1 Cu at 2.36 Å
O ×2 at 0.8560 0.1785 0.7263; neighbours 2 H at 0.98 Å, 2 Cu at 2.00–2.47 Å
Volume 86.6 Å³ per formula unit, formation energy -1130 kJ/mol

Cu4H6SO10
Space group P2_1/c (No. 14), 84 atoms in the conventional cell
Cell: a = 6.000 Å, b = 9.778 Å, c = 13.033 Å, β = 103.40 °
Cu ×4 at 0.5204 0.9926 0.7944; neighbours 6 O at 1.93–2.36 Å
Cu ×4 at 0.0241 0.9927 0.7991; neighbours 6 O at 1.91–2.33 Å
Cu ×4 at 0.1809 0.7639 0.6180; neighbours 6 O at 1.98–2.41 Å
Cu ×4 at 0.6838 0.7598 0.6196; neighbours 6 O at 1.98–2.44 Å
H ×4 at 0.3771 0.6040 0.5201; neighbours 1 O at 0.97 Å
H ×4 at 0.8813 0.6115 0.5079; neighbours 1 O at 0.98 Å
H ×4 at 0.4371 0.9588 0.6077; neighbours 1 O at 0.98 Å
H ×4 at 0.9152 0.9623 0.6081; neighbours 1 O at 0.98 Å
H ×4 at 0.1967 0.1008 0.6680; neighbours 1 O at 0.96 Å
H ×4 at 0.7952 0.8054 0.8427; neighbours 1 O at 0.96 Å
S ×4 at 0.3164 0.6983 0.8875; neighbours 4 O at 1.47 Å
O ×4 at 0.4178 0.6337 0.5933; neighbours 1 H at 0.97 Å, 3 Cu at 1.98 Å
O ×4 at 0.9163 0.6369 0.5827; neighbours 1 H at 0.98 Å, 3 Cu at 1.98–2.06 Å
O ×4 at 0.4560 0.8850 0.6593; neighbours 1 H at 0.98 Å, 3 Cu at 1.99–2.01 Å
O ×4 at 0.9481 0.8857 0.6573; neighbours 1 H at 0.98 Å, 3 Cu at 1.98–2.08 Å
O ×4 at 0.2423 0.0973 0.7439; neighbours 1 H at 0.96 Å, 3 Cu at 1.93–2.35 Å
O ×4 at 0.8031 0.9015 0.8596; neighbours 1 H at 0.96 Å, 2 Cu at 1.91–1.93 Å
O ×4 at 0.2599 0.6482 0.7776; neighbours 1 S at 1.48 Å, 3 Cu at 2.32–2.35 Å
O ×4 at 0.3121 0.8501 0.8844; neighbours 1 S at 1.49 Å, 2 Cu at 2.30–2.36 Å
O ×4 at 0.1431 0.6476 0.9423; neighbours 1 S at 1.48 Å, 1 Cu at 2.41 Å
O ×4 at 0.5459 0.6501 0.9415; neighbours 1 S at 1.47 Å, 1 Cu at 2.44 Å
Volume 186.0 Å³ per formula unit, formation energy -2293 kJ/mol

TlCuHSO5
Space group P2_1/m (No. 11), 18 atoms in the conventional cell
Cell: a = 4.455 Å, b = 5.849 Å, c = 8.779 Å, β = 95.61 °
Tl ×2 at 0.0993 0.2500 0.8920; neighbours 5 O at 2.54–3.13 Å
Cu ×2 at 0.0000 0.5000 0.5000; neighbours 6 O at 1.90–2.40 Å
H ×2 at 0.4061 0.2500 0.6114; neighbours 1 O at 0.97 Å
S ×2 at 0.4822 0.2500 0.2777; neighbours 4 O at 1.46–1.53 Å
O ×2 at 0.1885 0.2500 0.6104; neighbours 1 H at 0.97 Å, 2 Cu at 1.90 Å, 1 Tl at 2.54 Å
O ×4 at 0.3008 0.4577 0.2888; neighbours 1 S at 1.47 Å, 1 Cu at 2.40 Å, 1 Tl at 2.84 Å
O ×2 at 0.6406 0.2500 0.1403; neighbours 1 S at 1.46 Å, 2 Tl at 3.09–3.13 Å
O ×2 at 0.7131 0.2500 0.4190; neighbours 1 S at 1.53 Å, 2 Cu at 2.02 Å
Volume 113.8 Å³ per formula unit, formation energy -1121 kJ/mol

Zn3Cu2H14S2O18
Space group P-1 (No. 2), 39 atoms in the conventional cell
Cell: a = 5.378 Å, b = 6.326 Å, c = 10.401 Å, α = 85.32 °, β = 89.47 °, γ = 89.70 °
Zn ×1 at 0.0000 0.0000 0.0000; neighbours 6 O at 2.08–2.12 Å
Zn ×2 at 0.5116 0.7500 0.4943; neighbours 6 O at 2.04–2.20 Å
Cu ×1 at 0.0000 0.0000 0.5000; neighbours 6 O at 1.95–2.42 Å
Cu ×1 at 0.0000 0.5000 0.5000; neighbours 6 O at 1.94–2.38 Å
H ×2 at 0.2138 0.3544 0.9340; neighbours 1 O at 0.98 Å
H ×2 at 0.3445 0.2726 0.0648; neighbours 1 O at 0.98 Å
H ×2 at 0.1878 0.6686 0.1403; neighbours 1 O at 0.97 Å
H ×2 at 0.4175 0.8020 0.0886; neighbours 1 O at 0.98 Å
H ×2 at 0.1092 0.2128 0.6816; neighbours 1 O at 0.96 Å
H ×2 at 0.6941 0.9910 0.6828; neighbours 1 O at 0.96 Å
H ×2 at 0.6762 0.5018 0.6794; neighbours 1 O at 0.96 Å
S ×2 at 0.7741 0.2977 0.2208; neighbours 4 O at 1.47–1.49 Å
O ×2 at 0.7938 0.2747 0.3638; neighbours 1 S at 1.49 Å, 1 Zn at 2.20 Å, 2 Cu at 2.38–2.42 Å
O ×2 at 0.5154 0.3492 0.1860; neighbours 1 S at 1.47 Å
O ×2 at 0.9383 0.4701 0.1688; neighbours 1 S at 1.47 Å
O ×2 at 0.8522 0.0951 0.1724; neighbours 1 S at 1.47 Å, 1 Zn at 2.09 Å
O ×2 at 0.6795 0.9964 0.5903; neighbours 1 H at 0.96 Å, 1 Cu at 1.95 Å, 2 Zn at 2.04–2.13 Å
O ×2 at 0.6808 0.4857 0.5880; neighbours 1 H at 0.96 Å, 1 Cu at 1.94 Å, 2 Zn at 2.07 Å
O ×2 at 0.1361 0.2347 0.5897; neighbours 1 H at 0.96 Å, 2 Cu at 1.97–1.99 Å, 1 Zn at 2.08 Å
O ×2 at 0.7205 0.7729 0.0167; neighbours 2 H at 0.98 Å, 1 Zn at 2.08 Å
O ×2 at 0.2460 0.8125 0.1198; neighbours 2 H at 0.97 Å, 1 Zn at 2.12 Å
Volume 352.6 Å³ per formula unit, formation energy -5019 kJ/mol

ZnCu2H4S2O8
Space group P2_1/c (No. 14), 34 atoms in the conventional cell
Cell: a = 5.538 Å, b = 7.649 Å, c = 9.683 Å, β = 122.27 °
Zn ×2 at 0.0000 0.5000 0.5000; neighbours 6 O at 2.02–2.15 Å
Cu ×4 at 0.7880 0.6309 0.0493; neighbours 3 O at 2.10–2.16 Å, 1 S at 2.13 Å
H ×4 at 0.4488 0.6432 0.7307; neighbours 1 O at 0.97 Å
H ×4 at 0.5644 0.5416 0.6388; neighbours 1 O at 0.97 Å
S ×4 at 0.1152 0.8719 0.3552; neighbours 3 O at 1.50–1.54 Å, 1 Cu at 2.13 Å
O ×4 at 0.9164 0.8745 0.1675; neighbours 1 S at 1.54 Å, 1 Cu at 2.10 Å, 1 Zn at 2.14 Å
O ×4 at 0.9527 0.7622 0.4096; neighbours 1 S at 1.52 Å, 1 Zn at 2.15 Å, 1 Cu at 2.16 Å
O ×4 at 0.3727 0.7691 0.3917; neighbours 1 S at 1.50 Å, 1 Cu at 2.11 Å
O ×4 at 0.4201 0.5388 0.6666; neighbours 2 H at 0.97 Å, 1 Zn at 2.02 Å
Volume 173.4 Å³ per formula unit, formation energy -1962 kJ/mol

CuH10SeO9
Space group P-1 (No. 2), 42 atoms in the conventional cell
Cell: a = 6.079 Å, b = 6.156 Å, c = 10.756 Å, α = 76.89 °, β = 82.09 °, γ = 72.62 °
Cu ×1 at 0.5000 0.0000 0.5000; neighbours 6 O at 1.96–2.34 Å
Cu ×1 at 0.5000 0.5000 0.0000; neighbours 6 O at 1.92–2.41 Å
H ×2 at 0.0804 0.5941 0.1099; neighbours 1 O at 0.98 Å
H ×2 at 0.1759 0.3152 0.1293; neighbours 1 O at 0.98 Å
H ×2 at 0.1840 0.3236 0.3724; neighbours 1 O at 0.98 Å
H ×2 at 0.1605 0.4125 0.6228; neighbours 1 O at 0.98 Å
H ×2 at 0.1959 0.5892 0.6952; neighbours 1 O at 0.97 Å
H ×2 at 0.4295 0.3078 0.2963; neighbours 1 O at 0.97 Å
H ×2 at 0.2681 0.7231 0.4901; neighbours 1 O at 0.98 Å
H ×2 at 0.2660 0.8935 0.3556; neighbours 1 O at 0.97 Å
H ×2 at 0.3492 0.8595 0.1126; neighbours 1 O at 0.98 Å
H ×2 at 0.3779 0.1978 0.9129; neighbours 1 O at 0.98 Å
Se ×2 at 0.1175 0.9920 0.7851; neighbours 4 O at 1.63–1.65 Å
O ×2 at 0.1474 0.0345 0.2015; neighbours 1 Se at 1.65 Å
O ×2 at 0.1735 0.1146 0.6375; neighbours 1 Se at 1.63 Å, 1 Cu at 2.34 Å
O ×2 at 0.2175 0.4617 0.1050; neighbours 2 H at 0.98 Å, 1 Cu at 1.97 Å
O ×2 at 0.1308 0.1541 0.8836; neighbours 1 Se at 1.64 Å
O ×2 at 0.1234 0.5787 0.6225; neighbours 2 H at 0.97 Å
O ×2 at 0.3502 0.2875 0.3813; neighbours 2 H at 0.97 Å, 1 Cu at 1.98 Å
O ×2 at 0.3587 0.8122 0.4281; neighbours 2 H at 0.97 Å, 1 Cu at 1.96 Å
O ×2 at 0.2962 0.7312 0.8167; neighbours 1 Se at 1.64 Å, 1 Cu at 2.41 Å
O ×2 at 0.4840 0.7684 0.0678; neighbours 2 H at 0.98 Å, 1 Cu at 1.92 Å
Volume 186.5 Å³ per formula unit, formation energy -2124 kJ/mol